## Crystal structure (calculated, ±0.03 eV per atom)

### CsHoMo2O8
Space group C2/c (No. 15), 48 atoms in the conventional cell
Cell: a = 10.639 Å, b = 10.434 Å, c = 7.660 Å, β = 130.53 °
Cs ×4 at 0.0000 0.1935 0.2500
Ho ×4 at 0.0000 0.7688 0.2500
Mo ×8 at 0.8068 0.5018 0.2671
O ×8 at 0.8152 0.4287 0.0707
O ×8 at 0.2714 0.6582 0.3711
O ×8 at 0.0244 0.6079 0.4689
O ×8 at 0.6327 0.4233 0.2029
Volume 161.6 Å³ per formula unit, formation energy -30.66 eV per formula unit

## Crystal structures

Cs3HoO3
Space group P2_1/c (No. 14), 28 atoms in the conventional cell
Cell: a = 8.067 Å, b = 7.487 Å, c = 12.106 Å, β = 94.57 °
Cs ×4; neighbours 5 O at 2.88–4.02 Å
Cs ×4; neighbours 7 O at 2.91–3.90 Å
Cs ×4; neighbours 5 O at 2.82–3.44 Å
Ho ×4; neighbours 4 O at 2.09–2.20 Å
O ×4; neighbours 1 Ho at 2.10 Å, 6 Cs at 2.91–3.44 Å
O ×4; neighbours 2 Ho at 2.19 Å, 5 Cs at 2.91–3.90 Å
O ×4; neighbours 1 Ho at 2.09 Å, 6 Cs at 2.82–4.02 Å
Volume 182.2 Å³ per formula unit, formation energy −15.35 eV per formula unit

CsHoW2O8
Space group C2/c (No. 15), 48 atoms in the conventional cell
Cell: a = 10.681 Å, b = 10.503 Å, c = 7.552 Å, β = 130.21 °
Cs ×4; neighbours 14 O at 2.91–3.90 Å
Ho ×4; neighbours 8 O at 2.28–2.73 Å
W ×8; neighbours 6 O at 1.78–2.27 Å
O ×8; neighbours 2 W at 1.78–2.27 Å, 2 Cs at 2.91 Å
O ×8; neighbours 1 W at 1.83 Å, 2 Ho at 2.37–2.73 Å, 2 Cs at 3.09–3.90 Å
O ×8; neighbours 2 W at 1.98–2.07 Å, 1 Ho at 2.28 Å, 1 Cs at 3.09 Å
O ×8; neighbours 1 W at 1.79 Å, 1 Ho at 2.29 Å, 2 Cs at 2.98–3.34 Å
Volume 161.8 Å³ per formula unit, formation energy −32.65 eV per formula unit

CsHoS2
Space group P6_3/mmc (No. 194), 8 atoms in the conventional cell
Cell: a = 4.054 Å, c = 15.860 Å
Cs ×2; neighbours 6 S at 3.44 Å
Ho ×2; neighbours 6 S at 2.75 Å
S ×4; neighbours 3 Ho at 2.75 Å, 3 Cs at 3.44 Å
Volume 112.9 Å³ per formula unit, formation energy −8.63 eV per formula unit

CsHoZnTe3
Space group Cmcm (No. 63), 24 atoms in the conventional cell
Cell: a = 4.364 Å, b = 16.622 Å, c = 11.536 Å
Cs ×4; neighbours 8 Te at 3.78–4.07 Å, 2 Zn at 4.19 Å, 2 Cs at 4.36 Å, 6 Ho at 5.12–5.45 Å
Ho ×4; neighbours 6 Te at 3.05 Å, 4 Zn at 3.68 Å, 2 Ho at 4.36 Å, 6 Cs at 5.12–5.45 Å
Zn ×4; neighbours 4 Te at 2.64–2.73 Å, 4 Ho at 3.68 Å, 2 Cs at 4.19 Å
Te ×4; neighbours 2 Zn at 2.73 Å, 2 Ho at 3.05 Å, 2 Cs at 3.78 Å
Te ×8; neighbours 1 Zn at 2.64 Å, 2 Ho at 3.05 Å, 3 Cs at 3.82–4.07 Å
Volume 209.2 Å³ per formula unit, formation energy −7.93 eV per formula unit

CsI
Space group Fm-3m (No. 225), 8 atoms in the conventional cell
Cell: a = 7.629 Å
Cs ×4; neighbours 6 I at 3.81 Å
I ×4; neighbours 6 Cs at 3.81 Å
Volume 111.0 Å³ per formula unit, formation energy −3.56 eV per formula unit

CsI4
Space group P2_1/c (No. 14), 20 atoms in the conventional cell
Cell: a = 10.055 Å, b = 8.862 Å, c = 11.055 Å, β = 115.19 °
Cs ×4; neighbours 11 I at 3.76–4.20 Å
I ×4; neighbours 1 I at 3.00 Å, 3 Cs at 3.91–3.94 Å
I ×4; neighbours 1 I at 2.76 Å, 3 Cs at 3.88–4.20 Å
I ×4; neighbours 2 I at 2.85–3.00 Å, 2 Cs at 3.96–4.20 Å
I ×4; neighbours 1 I at 2.85 Å, 3 Cs at 3.76–3.89 Å
Volume 222.8 Å³ per formula unit, formation energy −3.79 eV per formula unit